Relaxed crystal structures (calculated, machine-learned potential, ±0.05 eV per atom)

### Zr3TaFe8
Space group R3m (No. 160), 36 atoms in the conventional cell
Cell: a = 4.947 Å, c = 24.249 Å
Zr ×3; neighbours 12 Fe at 2.90–2.93 Å, 4 Zr at 3.04 Å
Zr ×3; neighbours 12 Fe at 2.90–2.95 Å, 1 Ta at 3.01 Å, 3 Zr at 3.04 Å
Zr ×3; neighbours 12 Fe at 2.86–2.90 Å, 3 Ta at 3.02 Å, 1 Zr at 3.05 Å
Ta ×3; neighbours 12 Fe at 2.87–2.90 Å, 4 Zr at 3.01 Å
Fe ×9; neighbours 6 Fe at 2.45–2.50 Å, 4 Zr at 2.86–2.93 Å, 2 Ta at 2.89 Å
Fe ×9; neighbours 6 Fe at 2.46–2.49 Å, 1 Ta at 2.87 Å, 5 Zr at 2.90–2.95 Å
Fe ×3; neighbours 6 Fe at 2.45 Å, 3 Zr at 2.90 Å, 3 Ta at 2.90 Å
Fe ×3; neighbours 6 Fe at 2.49 Å, 6 Zr at 2.90 Å
Volume 171.3 Å³ per formula unit, formation energy -2.81 eV per formula unit
Same arrangement of atoms: Tb3HoCo8, Zr3Co8Si, Nb3Cr8Al, Dy3TmMn8

---

### LiFe2O2F3
Space group C2/m (No. 12), 32 atoms in the conventional cell
Cell: a = 9.804 Å, b = 3.740 Å, c = 10.063 Å, β = 90.46 °
Li ×4; neighbours 5 F at 1.88–2.22 Å
Fe ×4; neighbours 5 O at 1.89–2.11 Å, 1 F at 2.33 Å
Fe ×4; neighbours 2 O at 1.87–2.09 Å, 4 F at 1.88–1.98 Å
O ×4; neighbours 3 Fe at 1.87–1.94 Å
O ×4; neighbours 4 Fe at 1.98–2.11 Å
F ×4; neighbours 2 Li at 1.88–1.91 Å, 1 Fe at 1.88 Å
F ×4; neighbours 1 Fe at 1.98 Å, 3 Li at 2.01–2.22 Å
F ×4; neighbours 3 Fe at 1.95–2.33 Å
Volume 92.2 Å³ per formula unit, formation energy -18.57 eV per formula unit

---

### InIr2Te14Br16
Space group P1 (No. 1), 66 atoms in the conventional cell
Cell: a = 10.821 Å, b = 12.686 Å, c = 16.868 Å, α = 78.58 °, β = 85.85 °, γ = 66.12 °
In: neighbours 4 Br at 2.48–2.53 Å
Te: neighbours 0 to 2 Ir at 2.64–2.69 Å, 0 to 3 Te at 2.65–3.26 Å, 0 to 4 Br at 2.53–3.08 Å
Ir: neighbours 6 Te at 2.64–2.69 Å
Br: neighbours 0 to 2 Te at 2.53–3.08 Å, 0 to 1 In at 2.48–2.53 Å
Volume 1037.7 Å³ per formula unit, formation energy -12.38 eV per formula unit

---

### Ca3Si3Sb2O12
Space group Ia-3d (No. 230), 160 atoms in the conventional cell
Cell: a = 12.546 Å
Ca ×24; neighbours 8 O at 2.45–2.53 Å
Si ×24; neighbours 4 O at 1.65 Å
Sb ×16; neighbours 6 O at 2.26 Å
O ×96; neighbours 1 Si at 1.65 Å, 1 Sb at 2.26 Å, 2 Ca at 2.45–2.53 Å
Volume 246.8 Å³ per formula unit, formation energy -55.50 eV per formula unit
Same arrangement of atoms: Na3Li3Rh2F12, Mg3Cr2Si3O12, Na3Li3Sc2F12, Na3Cr2V3O12

---

### YbCu2Si2
Space group I4/mmm (No. 139), 10 atoms in the conventional cell
Cell: a = 3.941 Å, c = 9.934 Å
Yb ×2; neighbours 8 Si at 3.02 Å, 8 Cu at 3.17 Å, 4 Yb at 3.94 Å
Cu ×4; neighbours 4 Si at 2.37 Å, 4 Cu at 2.79 Å, 4 Yb at 3.17 Å
Si ×4; neighbours 1 Si at 2.32 Å, 4 Cu at 2.37 Å, 4 Yb at 3.02 Å
Volume 77.1 Å³ per formula unit, formation energy -2.32 eV per formula unit
Same arrangement of atoms: SrAg2Ge2, TmPd2Si2, CeAg2Ge2

---

### Li4Ni2Mn3V3O16
Space group P1 (No. 1), 28 atoms in the conventional cell
Cell: a = 5.703 Å, b = 5.721 Å, c = 9.530 Å, α = 90.01 °, β = 90.48 °, γ = 119.82 °
Li ×1; neighbours 4 O at 1.90–2.06 Å
Li ×1; neighbours 4 O at 1.75–1.98 Å
Li ×1; neighbours 4 O at 1.76–1.94 Å
Li ×1; neighbours 4 O at 1.88–1.98 Å
Mn ×1; neighbours 6 O at 1.88–1.96 Å, 1 V at 2.82 Å
Mn ×1; neighbours 6 O at 1.90–1.95 Å, 1 V at 2.82 Å
Mn ×1; neighbours 6 O at 1.88–1.93 Å, 1 V at 2.83 Å
V ×1; neighbours 6 O at 1.69–2.32 Å, 1 V at 2.87 Å
V ×1; neighbours 6 O at 1.69–2.29 Å, 1 Mn at 2.82 Å, 1 V at 2.87 Å
V ×1; neighbours 6 O at 1.87–1.96 Å, 2 Mn at 2.82 Å
Ni ×1; neighbours 6 O at 2.02–2.18 Å
Ni ×1; neighbours 6 O at 2.05–2.12 Å
O ×1; neighbours 1 V at 1.87 Å, 1 Li at 1.94 Å, 1 Mn at 1.95 Å, 1 Ni at 2.08 Å
O ×1; neighbours 2 V at 1.69–2.29 Å, 1 Li at 1.92 Å, 1 Ni at 2.18 Å
O ×1; neighbours 1 Mn at 1.91 Å, 2 V at 1.95 Å, 1 Li at 2.06 Å
O ×1; neighbours 1 Li at 1.76 Å, 1 Mn at 1.91 Å, 2 V at 1.94 Å
O ×1; neighbours 1 Li at 1.75 Å, 2 Mn at 1.90 Å, 1 V at 1.95 Å
O ×1; neighbours 1 Li at 1.88 Å, 1 V at 1.91 Å, 1 Mn at 1.93 Å, 1 Ni at 2.02 Å
O ×1; neighbours 1 Mn at 1.88 Å, 1 Li at 1.88 Å, 1 V at 1.96 Å, 1 Ni at 2.12 Å
O ×1; neighbours 1 Mn at 1.91 Å, 1 Li at 1.91 Å, 1 V at 1.93 Å, 1 Ni at 2.10 Å
O ×1; neighbours 2 V at 1.69–2.32 Å, 1 Li at 1.98 Å, 1 Ni at 2.10 Å
O ×1; neighbours 1 Li at 1.87 Å, 2 Mn at 1.91–1.93 Å, 1 Ni at 2.03 Å
O ×1; neighbours 1 Mn at 1.90 Å, 1 V at 1.91 Å, 1 Li at 1.94 Å, 1 Ni at 2.12 Å
O ×1; neighbours 1 Mn at 1.88 Å, 1 Li at 1.90 Å, 1 V at 1.96 Å, 1 Ni at 2.06 Å
O ×1; neighbours 2 Mn at 1.91 Å, 1 V at 1.96 Å, 1 Li at 1.98 Å
O ×1; neighbours 1 Li at 1.83 Å, 1 V at 1.91 Å, 1 Mn at 1.96 Å, 1 Ni at 2.05 Å
O ×1; neighbours 2 Mn at 1.90 Å, 1 Li at 1.91 Å, 1 Ni at 2.09 Å
O ×1; neighbours 1 Li at 1.90 Å, 1 Mn at 1.92 Å, 1 V at 1.93 Å, 1 Ni at 2.05 Å
Volume 269.8 Å³ per formula unit, formation energy -59.21 eV per formula unit